## Polymorphs of Bi2Te2S (computed, machine-learned potential, ±3 kJ/mol)

a) C2, 159.2 Å³ per formula unit, relative energy 58.4 kJ/mol; a = 6.092 Å, b = 5.934 Å, c = 8.809 Å, β = 90.3 °
   Bi (0.149, 0.025, 0.725): 2 S at 2.61–3.29 Å, 2 Te at 2.93–2.97 Å
   Te (0.286, 0.086, 0.129): 2 Bi at 2.93–2.97 Å
   S (0.500, 0.280, 0.500): 4 Bi at 2.61–3.29 Å

b) R3m, 152.1 Å³ per formula unit, relative energy 28.4 kJ/mol; a = 4.253 Å, c = 29.142 Å
   Bi (0.333, 0.667, 0.264): 6 Te at 3.02–3.26 Å
   Bi (0.333, 0.667, 0.074): 3 S at 2.79 Å, 3 Te at 3.18 Å
   Te (0.000, 0.000, 0.005): 6 Bi at 3.18–3.26 Å
   Te (0.000, 0.000, 0.204): 3 Bi at 3.02 Å
   S (0.667, 0.333, 0.120): 3 Bi at 2.79 Å

c) R-3m, 152.7 Å³ per formula unit, relative energy 0.0 kJ/mol; a = 4.231 Å, c = 29.548 Å
   Bi (0.667, 0.333, 0.941): 3 S at 3.00 Å, 3 Te at 3.03 Å
   Te (0.333, 0.667, 0.881): 3 Bi at 3.03 Å
   S (0.333, 0.667, 0.667): 6 Bi at 3.00 Å


## Polymorphs of Bi2TeSe2 (±7 meV/atom)

a) R-3m, 149.0 Å³ per formula unit, relative energy 47 meV/atom; a = 4.223 Å, c = 28.950 Å
   Bi (0.000, 0.000, 0.594): 3 Se at 2.87 Å, 3 Te at 3.22 Å
   Te (0.333, 0.667, 0.667): 6 Bi at 3.22 Å
   Se (0.667, 0.333, 0.542): 3 Bi at 2.87 Å

b) R3m, 148.6 Å³ per formula unit, relative energy 0 meV/atom; a = 4.210 Å, c = 29.043 Å
   Bi (0.333, 0.667, 0.063): 3 Te at 3.02 Å, 3 Se at 3.09 Å
   Bi (0.333, 0.667, 0.267): 6 Se at 2.88–3.05 Å
   Te (0.667, 0.333, 0.125): 3 Bi at 3.02 Å
   Se (0.667, 0.333, 0.331): 6 Bi at 3.05–3.09 Å
   Se (0.000, 0.000, 0.214): 3 Bi at 2.88 Å


## Crystal structure (±3 kJ/mol per atom)

C8TeO4F12
Space group P-1 (No. 2), 100 atoms in the conventional cell
Cell: a = 9.826 Å, b = 10.701 Å, c = 14.192 Å, α = 71.31 °, β = 87.66 °, γ = 69.22 °
Te ×2; neighbours 2 C at 2.10 Å, 2 O at 2.12–2.17 Å
Te ×2; neighbours 2 C at 2.09 Å, 2 O at 2.14 Å
C ×2; neighbours 2 F at 1.30 Å, 1 C at 1.33 Å
C ×2; neighbours 1 C at 1.33 Å, 1 F at 1.33 Å, 1 Te at 2.10 Å
C ×2; neighbours 2 O at 1.22–1.29 Å, 1 C at 1.54 Å
C ×2; neighbours 3 F at 1.33 Å, 1 C at 1.55 Å
C ×2; neighbours 2 F at 1.30 Å, 1 C at 1.33 Å
C ×2; neighbours 3 F at 1.33 Å, 1 C at 1.54 Å
C ×2; neighbours 3 F at 1.33 Å, 1 C at 1.54 Å
C ×2; neighbours 1 C at 1.33 Å, 1 F at 1.33 Å, 1 Te at 2.10 Å
C ×2; neighbours 2 F at 1.30 Å, 1 C at 1.33 Å
C ×2; neighbours 2 F at 1.30 Å, 1 C at 1.33 Å
C ×2; neighbours 2 O at 1.22–1.29 Å, 1 C at 1.55 Å
C ×2; neighbours 2 O at 1.22–1.29 Å, 1 C at 1.54 Å
C ×2; neighbours 3 F at 1.33 Å, 1 C at 1.55 Å
C ×2; neighbours 2 O at 1.22–1.29 Å, 1 C at 1.55 Å
C ×2; neighbours 1 C at 1.33 Å, 1 F at 1.34 Å, 1 Te at 2.09 Å
C ×2; neighbours 1 C at 1.33 Å, 1 F at 1.33 Å, 1 Te at 2.10 Å
O ×2; neighbours 1 C at 1.29 Å, 1 Te at 2.12 Å
O ×2; neighbours 1 C at 1.29 Å, 1 Te at 2.17 Å
O ×2; neighbours 1 C at 1.22 Å
O ×2; neighbours 1 C at 1.22 Å
O ×2; neighbours 1 C at 1.29 Å, 1 Te at 2.14 Å
O ×2; neighbours 1 C at 1.29 Å, 1 Te at 2.15 Å
O ×2; neighbours 1 C at 1.22 Å
O ×2; neighbours 1 C at 1.22 Å
F ×2; neighbours 1 C at 1.34 Å
F ×2; neighbours 1 C at 1.30 Å
F ×2; neighbours 1 C at 1.30 Å
F ×2; neighbours 1 C at 1.33 Å
F ×2; neighbours 1 C at 1.31 Å
F ×2; neighbours 1 C at 1.30 Å
F ×2; neighbours 1 C at 1.33 Å
F ×2; neighbours 1 C at 1.33 Å
F ×2; neighbours 1 C at 1.33 Å
F ×2; neighbours 1 C at 1.30 Å
F ×2; neighbours 1 C at 1.33 Å
F ×2; neighbours 1 C at 1.33 Å
F ×2; neighbours 1 C at 1.34 Å
F ×2; neighbours 1 C at 1.33 Å
F ×2; neighbours 1 C at 1.30 Å
F ×2; neighbours 1 C at 1.33 Å
F ×2; neighbours 1 C at 1.33 Å
F ×2; neighbours 1 C at 1.33 Å
F ×2; neighbours 1 C at 1.30 Å
F ×2; neighbours 1 C at 1.33 Å
F ×2; neighbours 1 C at 1.33 Å
F ×2; neighbours 1 C at 1.33 Å
F ×2; neighbours 1 C at 1.33 Å
F ×2; neighbours 1 C at 1.30 Å
Volume 329.3 Å³ per formula unit, formation energy −2937 kJ/mol


## Polymorphs of C5H15F6NOTe (±7 meV/atom)

1) P2_1/c, 291.9 Å³ per formula unit, energy above the lowest 0 meV/atom
   Te: 5 F at 1.86–2.06 Å
   H: 0 to 1 C at 1.08 Å, 0 to 1 F at 0.95 Å
   C: 2 to 3 H at 1.08 Å, 0 to 1 O at 1.21 Å, 0 to 1 N at 1.49 Å
   N: 4 C at 1.49 Å
   O: 1 C at 1.21 Å
   F: 0 to 1 Te at 1.86–2.06 Å, 0 to 1 H at 0.95 Å
2) P2_1/c, 309.3 Å³ per formula unit, energy above the lowest 227 meV/atom
   Te: 2 H at 1.65 Å, 1 F at 2.03 Å, 1 O at 2.07 Å
   H: 0 to 1 F at 0.94–0.99 Å, 0 to 1 Te at 1.65 Å, 0 to 1 C at 1.08–1.11 Å
   C: 0 to 2 H at 1.08–1.11 Å, 0 to 1 O at 1.34 Å, 0 to 1 F at 1.31–1.46 Å, 0 to 1 N at 1.27–1.46 Å, 0 to 2 C at 1.47–1.52 Å
   N: 2 C at 1.27–1.46 Å
   O: 1 C at 1.34 Å, 1 Te at 2.07 Å
   F: 0 to 1 Te at 2.03 Å, 0 to 1 H at 0.94–0.99 Å, 0 to 1 C at 1.31–1.46 Å


## Crystal structures (±5 kJ/mol per atom)

### MnC5TeO6F5
Space group Pna2_1 (No. 33), 72 atoms in the conventional cell
Cell: a = 12.103 Å, b = 7.520 Å, c = 12.187 Å
Mn ×4 at 0.8697 0.9688 0.1795; neighbours 5 C at 1.82–1.90 Å, 1 O at 2.06 Å
Te ×4 at 0.0722 0.3802 0.4964; neighbours 1 O at 1.79 Å, 5 F at 1.85–1.86 Å
C ×4 at 0.5064 0.4155 0.1552; neighbours 1 O at 1.13 Å, 1 Mn at 1.89 Å
C ×4 at 0.2403 0.6691 0.2013; neighbours 1 O at 1.13 Å, 1 Mn at 1.90 Å
C ×4 at 0.1855 0.8300 0.7429; neighbours 1 O at 1.14 Å, 1 Mn at 1.82 Å
C ×4 at 0.5793 0.3863 0.8171; neighbours 1 O at 1.13 Å, 1 Mn at 1.89 Å
C ×4 at 0.1832 0.9489 0.5423; neighbours 1 O at 1.13 Å, 1 Mn at 1.89 Å
O ×4 at 0.7161 0.6081 0.4628; neighbours 1 C at 1.13 Å
O ×4 at 0.6677 0.7392 0.2155; neighbours 1 C at 1.13 Å
O ×4 at 0.7164 0.7991 0.7809; neighbours 1 C at 1.14 Å
O ×4 at 0.9456 0.7429 0.1212; neighbours 1 Te at 1.79 Å, 1 Mn at 2.06 Å
O ×4 at 0.5885 0.3474 0.1410; neighbours 1 C at 1.13 Å
O ×4 at 0.9494 0.8354 0.3997; neighbours 1 C at 1.13 Å
F ×4 at 0.4105 0.0085 0.8683; neighbours 1 Te at 1.85 Å
F ×4 at 0.9475 0.8127 0.9028; neighbours 1 Te at 1.86 Å
F ×4 at 0.5939 0.9045 0.5671; neighbours 1 Te at 1.85 Å
F ×4 at 0.2245 0.3507 0.4890; neighbours 1 Te at 1.86 Å
F ×4 at 0.5760 0.9345 0.9842; neighbours 1 Te at 1.85 Å
Volume 277.3 Å³ per formula unit, formation energy −2259 kJ/mol

### Ce2Al3Sn
Space group Pmm2 (No. 25), 6 atoms in the conventional cell
Cell: a = 4.299 Å, b = 4.452 Å, c = 7.727 Å
Ce ×1 at 0.0000 0.5000 0.9974; neighbours 10 Al at 3.28–3.35 Å, 2 Sn at 3.39 Å, 8 Ce at 4.30–4.50 Å
Ce ×1 at 0.0000 0.0000 0.5037; neighbours 8 Al at 3.31–3.44 Å, 4 Sn at 3.35 Å, 8 Ce at 4.30–4.50 Å
Al ×1 at 0.5000 0.0000 0.8301; neighbours 3 Al at 2.51 Å, 6 Ce at 3.31–3.35 Å
Al ×1 at 0.5000 0.0000 0.1554; neighbours 1 Al at 2.51 Å, 2 Sn at 2.63 Å, 6 Ce at 3.33–3.44 Å
Al ×1 at 0.5000 0.5000 0.6772; neighbours 2 Al at 2.52 Å, 1 Sn at 2.63 Å, 6 Ce at 3.28–3.37 Å
Sn ×1 at 0.5000 0.5000 0.3363; neighbours 3 Al at 2.63 Å, 6 Ce at 3.35–3.39 Å
Volume 147.9 Å³ per formula unit, formation energy −358 kJ/mol

### Zr6NiGa2
Space group P-62m (No. 189), 9 atoms in the conventional cell
Cell: a = 7.799 Å, c = 3.367 Å
Zr ×3 at 0.2548 0.0000 0.5000; neighbours 2 Ni at 2.60 Å, 2 Ga at 2.95 Å, 10 Zr at 3.15–3.44 Å
Zr ×3 at 0.5960 0.0000 0.0000; neighbours 4 Ga at 2.91 Å, 12 Zr at 3.15–4.11 Å, 1 Ni at 3.15 Å
Ga ×2 at 0.3333 0.6667 0.5000; neighbours 9 Zr at 2.91–2.95 Å
Ni ×1 at 0.0000 0.0000 0.0000; neighbours 9 Zr at 2.60–3.15 Å
Volume 177.3 Å³ per formula unit, formation energy −391 kJ/mol

### HfAs
Space group P6_3/mmc (No. 194), 8 atoms in the conventional cell
Cell: a = 3.768 Å, c = 12.669 Å
Hf ×4 at 0.3333 0.6667 0.3828; neighbours 6 As at 2.63–2.75 Å, 10 Hf at 3.36–3.77 Å
As ×2 at 0.6667 0.3333 0.2500; neighbours 6 Hf at 2.75 Å
As ×2 at 0.0000 0.0000 0.5000; neighbours 6 Hf at 2.63 Å
Volume 38.9 Å³ per formula unit, formation energy −230 kJ/mol

### LiFe3O2F6
Space group P1 (No. 1), 12 atoms in the conventional cell
Cell: a = 5.168 Å, b = 5.203 Å, c = 5.921 Å, α = 70.30 °, β = 87.93 °, γ = 76.01 °
Li ×1 at 0.9984 0.9754 0.0160; neighbours 4 F at 1.97–2.16 Å, 2 O at 2.16–2.23 Å
Fe ×1 at 0.7373 0.4949 0.1199; neighbours 4 F at 1.91–2.02 Å, 2 O at 1.92–1.95 Å
Fe ×1 at 0.2580 0.4786 0.8710; neighbours 2 O at 1.92–1.96 Å, 4 F at 1.95–2.01 Å
Fe ×1 at 0.7521 0.5427 0.6226; neighbours 4 F at 1.93–2.01 Å, 2 O at 1.94–2.00 Å
O ×1 at 0.6320 0.3016 0.9273; neighbours 3 Fe at 1.92–2.00 Å, 1 Li at 2.16 Å
O ×1 at 0.8887 0.7061 0.8296; neighbours 3 Fe at 1.94–1.96 Å, 1 Li at 2.23 Å
F ×1 at 0.1070 0.2389 0.1561; neighbours 2 Fe at 1.99–2.02 Å, 1 Li at 2.01 Å
F ×1 at 0.1143 0.2752 0.7031; neighbours 2 Fe at 1.95–2.01 Å, 1 Li at 2.16 Å
F ×1 at 0.6793 0.3005 0.4468; neighbours 2 Fe at 1.91–1.99 Å
F ×1 at 0.3516 0.7058 0.0573; neighbours 1 Li at 1.98 Å, 2 Fe at 2.01 Å
F ×1 at 0.8363 0.7397 0.2889; neighbours 1 Li at 1.97 Å, 2 Fe at 1.98–2.02 Å
F ×1 at 0.3772 0.7291 0.5795; neighbours 2 Fe at 1.93–1.96 Å
Volume 145.3 Å³ per formula unit, formation energy −2685 kJ/mol

### KCrP2O7
Space group P2_1/c (No. 14), 44 atoms in the conventional cell
Cell: a = 7.288 Å, b = 9.877 Å, c = 8.146 Å, β = 106.91 °
K ×4 at 0.3244 0.6777 0.4459; neighbours 11 O at 2.71–3.54 Å
Cr ×4 at 0.7348 0.8997 0.7626; neighbours 6 O at 1.92–1.99 Å
P ×4 at 0.9424 0.6375 0.6937; neighbours 4 O at 1.51–1.61 Å
P ×4 at 0.6332 0.5966 0.8324; neighbours 4 O at 1.49–1.60 Å
O ×4 at 0.6400 0.5927 0.0163; neighbours 1 P at 1.49 Å, 1 Cr at 1.92 Å, 1 K at 3.16 Å
O ×4 at 0.5816 0.7641 0.2523; neighbours 1 P at 1.52 Å, 1 Cr at 1.95 Å, 2 K at 2.71–2.91 Å
O ×4 at 0.5010 0.5061 0.2792; neighbours 1 P at 1.52 Å, 1 Cr at 1.98 Å, 2 K at 2.72–2.88 Å
O ×4 at 0.8427 0.5597 0.8194; neighbours 2 P at 1.60 Å, 1 K at 3.18 Å
O ×4 at 0.9533 0.7136 0.2452; neighbours 1 P at 1.52 Å, 1 Cr at 1.99 Å, 1 K at 2.75 Å
O ×4 at 0.1433 0.9191 0.2344; neighbours 1 P at 1.51 Å, 1 Cr at 1.99 Å, 2 K at 3.01–3.16 Å
O ×4 at 0.8175 0.8938 0.0154; neighbours 1 P at 1.51 Å, 1 Cr at 1.97 Å, 2 K at 3.04–3.54 Å
Volume 140.2 Å³ per formula unit, formation energy −2736 kJ/mol

### ZrFe12BSi2
Space group I-43m (No. 217), 128 atoms in the conventional cell
Cell: a = 11.457 Å
Zr ×6 at 0.0000 0.5000 0.0000; neighbours 14 Fe at 2.54–3.06 Å
Zr ×2 at 0.5000 0.5000 0.5000; neighbours 4 B at 2.58 Å, 6 Fe at 2.67 Å, 4 Si at 2.78 Å
Fe ×24 at 0.7453 0.7453 0.4899; neighbours 1 B at 2.32 Å, 10 Fe at 2.42–2.92 Å, 3 Si at 2.42–3.15 Å
Fe ×24 at 0.8706 0.3635 0.8706; neighbours 2 Si at 2.46–2.57 Å, 11 Fe at 2.48–3.00 Å, 1 Zr at 2.62 Å
Fe ×24 at 0.3707 0.6293 0.8749; neighbours 1 Si at 2.35 Å, 11 Fe at 2.42–3.00 Å, 1 Zr at 2.54 Å, 1 B at 2.81 Å
Fe ×12 at 0.5000 0.5000 0.7331; neighbours 2 B at 2.41 Å, 2 Si at 2.51 Å, 8 Fe at 2.57–2.82 Å, 2 Zr at 2.67–3.06 Å
Fe ×12 at 0.0000 0.7500 0.5000; neighbours 12 Fe at 2.48–2.92 Å, 2 Zr at 2.86 Å
Si ×8 at 0.3601 0.6399 0.3601; neighbours 9 Fe at 2.42–2.57 Å, 1 Si at 2.46 Å, 1 Zr at 2.78 Å
Si ×8 at 0.7638 0.7638 0.7638; neighbours 1 B at 2.11 Å, 12 Fe at 2.35–3.15 Å, 1 Si at 2.46 Å
B ×8 at 0.6299 0.6299 0.3701; neighbours 1 Si at 2.11 Å, 9 Fe at 2.32–2.81 Å, 1 Zr at 2.58 Å
Volume 188.0 Å³ per formula unit, formation energy 15 kJ/mol

### ZnNi2S4
Space group Fd-3m (No. 227), 56 atoms in the conventional cell, origin choice 2
Cell: a = 9.726 Å
Zn ×8 at 0.1250 0.1250 0.1250; neighbours 4 S at 2.32 Å
Ni ×16 at 0.7500 0.7500 0.5000; neighbours 6 S at 2.31 Å
S ×32 at 0.2372 0.0128 0.5128; neighbours 3 Ni at 2.31 Å, 1 Zn at 2.32 Å
Volume 115.0 Å³ per formula unit, formation energy −337 kJ/mol


## Polymorphs of C2N4TeO8 (±10 kJ/mol)

1) P-1, 228.3 Å³ per formula unit, energy above the lowest 0.0 kJ/mol; a = 6.299 Å, b = 7.110 Å, c = 11.041 Å, α = 80.9 °, β = 78.1 °, γ = 71.5 °
   Te: 5 O at 1.78–2.06 Å
   C: 1 O at 1.17–1.27 Å, 1 N at 1.16–1.23 Å
   N: 0 to 1 C at 1.16–1.23 Å, 0 to 1 N at 1.60 Å, 0 to 1 O at 1.07–1.15 Å
   O: 0 to 1 N at 1.07–1.15 Å, 0 to 1 Te at 1.78–2.06 Å, 0 to 1 C at 1.17–1.27 Å

2) Cc, 240.3 Å³ per formula unit, energy above the lowest 732.0 kJ/mol; a = 10.951 Å, b = 8.369 Å, c = 11.419 Å, β = 113.3 °
   Te: 2 O at 1.81 Å, 1 N at 2.04 Å
   C: 2 N at 1.24–1.44 Å, 1 O at 1.32 Å
   N: 1 C at 1.24–1.44 Å, 0 to 1 N at 1.44 Å, 0 to 1 O at 1.55–1.59 Å, 0 to 1 Te at 2.04 Å
   O: 0 to 1 O at 1.20 Å, 0 to 1 Te at 1.81 Å, 0 to 1 C at 1.32 Å, 0 to 1 N at 1.55–1.59 Å


## Lowest-energy products of mixtures of solids, 0 K

CaTe + BeTe: no products of lower energy found

AlCl3 + 3 K ⟶ Al + 3 KCl
Formation energies (eV): AlCl3 -7.37; K 0.00; Al 0.00; KCl -4.53.
ΔE = 1×(0.00) + 3×(-4.53) − 1×(-7.37) − 3×(0.00) = -6.22 ± 0.14 eV


## Reaction energies between solids at 0 K

3 CaTe + 2 NdBr3 -> 3 CaBr2 + Nd2Te3
Formation energies (kJ/mol): CaTe -365.5; NdBr3 -841.7; CaBr2 -671.8; Nd2Te3 -831.3.
ΔE = 3×(-671.8) + 1×(-831.3) − 3×(-365.5) − 2×(-841.7) ≈ -67 ± 40 kJ/mol

2 KF + ZnI2 -> 2 KI + ZnF2
Formation energies (kJ/mol): KF -568.1; ZnI2 -217.1; KI -328.7; ZnF2 -772.5.
ΔE = 2×(-328.7) + 1×(-772.5) − 2×(-568.1) − 1×(-217.1) ≈ -77 ± 5 kJ/mol

2 K3N + 3 ZnCl2 -> 6 KCl + Zn3N2
Formation energies (kJ/mol): K3N 185.98; ZnCl2 -420.02; KCl -436.90; Zn3N2 -23.10.
ΔE = 6×(-436.90) + 1×(-23.10) − 2×(185.98) − 3×(-420.02) ≈ -1756 ± 60 kJ/mol